# Relaxed crystal structures (calculated, machine-learned potential, ±0.05 eV/atom)

NbMnTc2
Space group Fm-3m (No. 225), 16 atoms in the conventional cell
Cell: a = 6.187 Å
Mn ×4 at 0.5000 0.0000 0.5000; neighbours 8 Tc at 2.68 Å, 6 Nb at 3.09 Å
Nb ×4 at 0.5000 0.0000 0.0000; neighbours 8 Tc at 2.68 Å, 6 Mn at 3.09 Å
Tc ×8 at 0.7500 0.7500 0.2500; neighbours 4 Nb at 2.68 Å, 4 Mn at 2.68 Å, 6 Tc at 3.09 Å
Volume 59.2 Å³ per formula unit, formation energy -0.121 eV/atom

Tb2NiAl4Ge2
Space group I4/mmm (No. 139), 18 atoms in the conventional cell
Cell: a = 4.120 Å, c = 19.293 Å
Tb ×4 at 0.0000 0.0000 0.8136; neighbours 5 Ge at 2.93–2.95 Å, 4 Al at 3.08 Å, 1 Ni at 3.60 Å, 8 Tb at 3.81–4.12 Å
Al ×8 at 0.0000 0.5000 0.9324; neighbours 2 Ni at 2.44 Å, 5 Al at 2.61–2.91 Å, 2 Ge at 2.75 Å, 2 Tb at 3.08 Å
Ni ×2 at 0.5000 0.5000 0.5000; neighbours 8 Al at 2.44 Å, 2 Tb at 3.60 Å
Ge ×4 at 0.0000 0.0000 0.6617; neighbours 4 Al at 2.75 Å, 5 Tb at 2.93–2.95 Å
Volume 163.7 Å³ per formula unit, formation energy -0.695 eV/atom

TlMgFeV4S8
Space group Cm (No. 8), 30 atoms in the conventional cell
Cell: a = 18.750 Å, b = 3.437 Å, c = 8.965 Å, β = 109.65 °
Mg ×2 at 0.4547 0.5000 0.2110; neighbours 4 S at 2.37–2.44 Å
Tl ×2 at 0.0440 0.5000 0.9651; neighbours 7 S at 2.94–3.30 Å
V ×2 at 0.2057 0.5000 0.8121; neighbours 6 S at 2.40–2.49 Å
V ×2 at 0.2904 0.0000 0.1722; neighbours 6 S at 2.37–2.50 Å
V ×2 at 0.1555 0.5000 0.4600; neighbours 6 S at 2.42–2.50 Å
V ×2 at 0.3400 0.0000 0.5298; neighbours 6 S at 2.40–2.52 Å
Fe ×2 at 0.4846 0.5000 0.5652; neighbours 5 S at 2.27–2.47 Å
S ×2 at 0.3301 0.5000 0.0209; neighbours 1 Mg at 2.38 Å, 3 V at 2.45 Å
S ×2 at 0.1714 0.0000 0.9653; neighbours 3 V at 2.37–2.42 Å, 2 Tl at 2.94 Å
S ×2 at 0.2591 0.5000 0.3424; neighbours 5 V at 2.50–2.52 Å
S ×2 at 0.2365 0.0000 0.6423; neighbours 5 V at 2.47–2.50 Å
S ×2 at 0.4058 0.5000 0.7097; neighbours 1 Fe at 2.27 Å, 2 V at 2.40 Å, 2 Tl at 3.30 Å
S ×2 at 0.0882 0.0000 0.2776; neighbours 1 Mg at 2.37 Å, 2 V at 2.42 Å, 2 Tl at 3.15 Å
S ×2 at 0.0783 0.5000 0.6303; neighbours 2 Fe at 2.39 Å, 2 V at 2.40–2.43 Å, 1 Tl at 3.27 Å
S ×2 at 0.4205 0.0000 0.3681; neighbours 2 V at 2.42–2.48 Å, 2 Mg at 2.44 Å, 2 Fe at 2.47 Å
Volume 272.1 Å³ per formula unit, formation energy -0.931 eV/atom

Li5V3P8O29
Space group Cc (No. 9), 180 atoms in the conventional cell
Cell: a = 16.506 Å, b = 9.653 Å, c = 14.029 Å, β = 90.35 °
Li ×4 at 0.6108 0.2954 0.9380; neighbours 4 O at 1.89–2.19 Å
Li ×4 at 0.5479 0.2258 0.4404; neighbours 4 O at 1.82–1.98 Å
Li ×4 at 0.8263 0.0765 0.4505; neighbours 4 O at 1.91–2.13 Å
Li ×4 at 0.3320 0.9647 0.4031; neighbours 3 O at 1.83–2.18 Å
Li ×4 at 0.4860 0.4653 0.9948; neighbours 4 O at 2.01–2.11 Å
V ×4 at 0.7794 0.7821 0.7297; neighbours 6 O at 1.77–2.03 Å
V ×4 at 0.7173 0.7245 0.2567; neighbours 6 O at 1.78–1.96 Å
V ×4 at 0.4980 0.0693 0.2596; neighbours 6 O at 1.77–1.99 Å
P ×4 at 0.6086 0.3200 0.1540; neighbours 4 O at 1.47–1.58 Å
P ×4 at 0.5445 0.2158 0.6602; neighbours 4 O at 1.46–1.59 Å
P ×4 at 0.8458 0.0699 0.6561; neighbours 4 O at 1.47–1.58 Å
P ×4 at 0.6700 0.9881 0.8676; neighbours 4 O at 1.48–1.61 Å
P ×4 at 0.3917 0.3192 0.3427; neighbours 4 O at 1.48–1.61 Å
P ×4 at 0.4481 0.2375 0.8331; neighbours 4 O at 1.48–1.59 Å
P ×4 at 0.1558 0.0612 0.8347; neighbours 4 O at 1.47–1.61 Å
P ×4 at 0.3351 0.9912 0.6375; neighbours 4 O at 1.47–1.59 Å
O ×4 at 0.5996 0.3882 0.4079; neighbours 1 P at 1.47 Å, 1 Li at 1.84 Å
O ×4 at 0.6280 0.2814 0.6844; neighbours 1 P at 1.55 Å, 1 V at 1.78 Å
O ×4 at 0.4984 0.2984 0.9101; neighbours 1 P at 1.48 Å, 2 Li at 1.89–2.01 Å
O ×4 at 0.5559 0.2057 0.1909; neighbours 1 P at 1.50 Å, 1 V at 1.89 Å
O ×4 at 0.6981 0.2650 0.1499; neighbours 1 P at 1.57 Å, 1 V at 1.80 Å
O ×4 at 0.6655 0.1424 0.8428; neighbours 1 P at 1.53 Å, 1 V at 1.96 Å, 1 Li at 2.19 Å
O ×4 at 0.7654 0.1374 0.6750; neighbours 1 P at 1.50 Å, 1 V at 1.93 Å
O ×4 at 0.8961 0.0752 0.9186; neighbours 1 P at 1.48 Å, 2 Li at 1.92–2.11 Å
O ×4 at 0.8328 0.0924 0.1614; neighbours 1 P at 1.58 Å, 1 V at 1.78 Å
O ×4 at 0.5838 0.0700 0.3586; neighbours 1 P at 1.53 Å, 1 V at 1.98 Å, 1 Li at 1.98 Å
O ×4 at 0.5524 0.0633 0.6862; neighbours 1 P at 1.52 Å, 1 V at 1.88 Å
O ×4 at 0.7212 0.0875 0.2858; neighbours 1 P at 1.61 Å, 1 V at 1.77 Å
O ×4 at 0.7120 0.9558 0.9583; neighbours 1 P at 1.48 Å, 1 Li at 1.92 Å
O ×4 at 0.4047 0.3968 0.2422; neighbours 2 P at 1.58–1.61 Å
O ×4 at 0.8865 0.8962 0.0659; neighbours 1 P at 1.47 Å, 2 Li at 1.91–2.04 Å
O ×4 at 0.3609 0.2952 0.8342; neighbours 1 P at 1.54 Å, 1 V at 1.99 Å, 1 Li at 2.13 Å
O ×4 at 0.4841 0.2853 0.7337; neighbours 2 P at 1.59 Å
O ×4 at 0.5162 0.2484 0.5637; neighbours 1 P at 1.46 Å, 1 Li at 1.82 Å
O ×4 at 0.4580 0.2108 0.3490; neighbours 1 P at 1.52 Å, 1 Li at 1.96 Å, 1 V at 1.97 Å
O ×4 at 0.3110 0.2409 0.3339; neighbours 1 P at 1.54 Å, 1 V at 1.89 Å
O ×4 at 0.3409 0.1423 0.6769; neighbours 1 P at 1.56 Å, 1 V at 1.85 Å
O ×4 at 0.2360 0.1403 0.8237; neighbours 1 P at 1.54 Å, 1 V at 2.03 Å, 1 Li at 2.18 Å
O ×4 at 0.5858 0.6203 0.5609; neighbours 1 P at 1.47 Å, 2 Li at 1.95–2.06 Å
O ×4 at 0.1120 0.0628 0.7322; neighbours 2 P at 1.58–1.61 Å
O ×4 at 0.1759 0.0930 0.3499; neighbours 1 P at 1.54 Å, 1 V at 1.95 Å, 1 Li at 1.97 Å
O ×4 at 0.4125 0.0812 0.1832; neighbours 1 P at 1.59 Å, 1 V at 1.77 Å
O ×4 at 0.4424 0.0784 0.8341; neighbours 1 P at 1.54 Å, 1 V at 1.99 Å, 1 Li at 2.11 Å
O ×4 at 0.2634 0.0767 0.1853; neighbours 1 P at 1.51 Å, 1 V at 1.90 Å
O ×4 at 0.3371 0.0145 0.0328; neighbours 1 P at 1.47 Å, 1 Li at 1.83 Å
Volume 558.8 Å³ per formula unit, formation energy -2.480 eV/atom

NaTlO2
Space group I4_1/amd (No. 141), 16 atoms in the conventional cell, origin choice 2
Cell: a = 4.772 Å, c = 9.239 Å
Na ×4 at 0.5000 0.2500 0.1250; neighbours 6 O at 2.39–2.50 Å
Tl ×4 at 0.5000 0.7500 0.3750; neighbours 6 O at 2.12–2.39 Å
O ×8 at 0.0000 0.7500 0.3546; neighbours 3 Tl at 2.12–2.39 Å, 3 Na at 2.39–2.50 Å
Volume 52.6 Å³ per formula unit, formation energy -1.259 eV/atom

ScRh
Space group Pm-3m (No. 221), 2 atoms in the conventional cell
Cell: a = 3.198 Å
Sc ×1 at 0.5000 0.5000 0.5000; neighbours 8 Rh at 2.77 Å, 6 Sc at 3.20 Å
Rh ×1 at 0.0000 0.0000 0.0000; neighbours 8 Sc at 2.77 Å, 6 Rh at 3.20 Å
Volume 32.7 Å³ per formula unit, formation energy -1.047 eV/atom

Fe3B7ClO13
Space group R3c (No. 161), 144 atoms in the conventional cell
Cell: a = 8.580 Å, c = 20.977 Å
Fe ×18 at 0.6280 0.8134 0.8401; neighbours 4 O at 2.02–2.12 Å, 1 Cl at 2.52 Å
B ×18 at 0.2309 0.7667 0.1955; neighbours 4 O at 1.43–1.54 Å
B ×18 at 0.5010 0.0048 0.2506; neighbours 4 O at 1.45–1.50 Å
B ×6 at 0.3333 0.6667 0.5646; neighbours 3 O at 1.37 Å
Cl ×6 at 0.3333 0.6667 0.8997; neighbours 3 Fe at 2.52 Å
O ×18 at 0.2536 0.8916 0.1455; neighbours 2 B at 1.44 Å, 1 Fe at 2.12 Å
O ×18 at 0.9767 0.7768 0.0879; neighbours 2 B at 1.47 Å, 1 Fe at 2.02 Å
O ×6 at 0.3333 0.6667 0.1791; neighbours 3 B at 1.54 Å
O ×18 at 0.0440 0.6368 0.2037; neighbours 2 B at 1.43 Å, 1 Fe at 2.10 Å
O ×18 at 0.4928 0.8261 0.0617; neighbours 2 B at 1.37–1.50 Å, 1 Fe at 2.07 Å
Volume 222.9 Å³ per formula unit, formation energy -2.426 eV/atom

Ca7MgMn8O20
Space group P1 (No. 1), 144 atoms in the conventional cell
Cell: a = 10.603 Å, b = 10.888 Å, c = 16.686 Å, α = 70.97 °, β = 71.73 °, γ = 89.46 °
Ca: neighbours 8 to 9 O at 2.24–3.14 Å
Mg: neighbours 5 to 6 O at 1.98–2.59 Å
Mn: neighbours 4 to 6 O at 1.83–2.09 Å
O: neighbours 2 Mn at 1.83–2.09 Å, 1 to 4 Ca at 2.24–3.14 Å, 0 to 2 Mg at 1.98–2.59 Å
Volume 430.0 Å³ per formula unit, formation energy -2.554 eV/atom